Crystal structures (computed, from a machine-learned potential, ±0.03 eV/atom)

Hg7Sb4Br6
Space group P2_1/c (No. 14), 136 atoms in the conventional cell
Cell: a = 25.725 Å, b = 12.903 Å, c = 12.743 Å, β = 91.13 °
Hg ×4 at 0.7479 0.0036 0.0256; neighbours 6 Br at 2.66–3.11 Å
Hg ×2 at 0.0000 0.0000 0.0000
Hg ×2 at 0.5000 0.0000 0.5000; neighbours 6 Br at 2.60–2.98 Å
Hg ×4 at 0.8820 0.9787 0.6782; neighbours 2 Br at 2.66–2.81 Å, 2 Sb at 2.67–2.76 Å
Hg ×4 at 0.3585 0.9586 0.6744; neighbours 2 Sb at 2.66 Å, 2 Br at 2.95–3.00 Å
Hg ×4 at 0.1165 0.9674 0.8130; neighbours 2 Sb at 2.68 Å, 2 Br at 2.91–2.94 Å
Hg ×4 at 0.6123 0.9616 0.8216; neighbours 2 Sb at 2.66 Å, 2 Br at 2.96–2.99 Å
Hg ×4 at 0.7718 0.7930 0.3037; neighbours 2 Sb at 2.66 Å, 4 Br at 3.16–3.46 Å
Hg ×4 at 0.2684 0.8284 0.2655; neighbours 2 Sb at 2.66 Å, 2 Br at 2.86–3.04 Å
Hg ×4 at 0.0143 0.8109 0.2267; neighbours 2 Sb at 2.69 Å, 2 Br at 2.95–2.98 Å
Hg ×4 at 0.5210 0.8225 0.2251; neighbours 2 Sb at 2.65 Å, 2 Br at 2.92–3.08 Å
Hg ×4 at 0.1495 0.7808 0.5282; neighbours 2 Sb at 2.66 Å, 3 Br at 3.00–3.36 Å
Hg ×4 at 0.6546 0.7820 0.5482; neighbours 2 Sb at 2.65 Å, 2 Br at 3.05–3.18 Å
Hg ×4 at 0.9223 0.7507 0.9657; neighbours 2 Br at 2.67–2.78 Å, 2 Sb at 2.74 Å
Hg ×4 at 0.4000 0.7845 0.9595; neighbours 2 Sb at 2.65 Å, 3 Br at 3.04–3.40 Å
Sb ×4 at 0.1713 0.8440 0.3351; neighbours 3 Hg at 2.66 Å, 1 Sb at 2.75 Å
Sb ×4 at 0.6764 0.8493 0.3575; neighbours 3 Hg at 2.65 Å, 1 Sb at 2.75 Å
Sb ×4 at 0.9150 0.8364 0.1626; neighbours 3 Hg at 2.68–2.75 Å, 1 Sb at 2.76 Å
Sb ×4 at 0.4239 0.8476 0.1525; neighbours 3 Hg at 2.65 Å, 1 Sb at 2.75 Å
Sb ×4 at 0.8636 0.8004 0.7907; neighbours 3 Hg at 2.66–2.76 Å, 1 Sb at 2.76 Å
Sb ×4 at 0.3583 0.7743 0.7677; neighbours 3 Hg at 2.65 Å, 1 Sb at 2.75 Å
Sb ×4 at 0.1072 0.7835 0.7173; neighbours 3 Hg at 2.66–2.69 Å, 1 Sb at 2.75 Å
Sb ×4 at 0.6120 0.7739 0.7359; neighbours 3 Hg at 2.65 Å, 1 Sb at 2.75 Å
Br ×4 at 0.1462 0.9518 0.0338; neighbours 3 Hg at 2.90–3.00 Å
Br ×4 at 0.6398 0.9524 0.0504; neighbours 3 Hg at 2.88–3.05 Å
Br ×4 at 0.8772 0.9449 0.4602; neighbours 2 Hg at 2.78–2.81 Å
Br ×4 at 0.3895 0.9503 0.4526; neighbours 3 Hg at 2.95–3.04 Å
Br ×4 at 0.9836 0.9649 0.7170; neighbours 2 Hg at 2.66–2.98 Å
Br ×4 at 0.4733 0.9576 0.7224; neighbours 3 Hg at 2.92–3.00 Å
Br ×4 at 0.2276 0.9529 0.7644; neighbours 3 Hg at 2.79–3.39 Å
Br ×4 at 0.7260 0.9573 0.7895; neighbours 4 Hg at 2.86–3.44 Å
Br ×4 at 0.2734 0.8011 0.0289; neighbours 4 Hg at 2.67–3.40 Å
Br ×4 at 0.0240 0.7857 0.4561; neighbours 3 Hg at 2.67–3.34 Å
Br ×4 at 0.7701 0.8047 0.0563; neighbours 4 Hg at 2.66–3.46 Å
Br ×4 at 0.5218 0.8060 0.4665; neighbours 3 Hg at 2.60–3.35 Å
Volume 528.6 Å³ per formula unit, formation energy -0.308 eV/atom

LiRe4O12
Space group I4/mmm (No. 139), 34 atoms in the conventional cell
Cell: a = 7.406 Å, c = 7.382 Å
Li ×2 at 0.0000 0.0000 0.0000; neighbours 4 O at 2.15 Å
Re ×8 at 0.7500 0.7500 0.7500; neighbours 6 O at 1.87–1.90 Å
O ×8 at 0.2951 0.2951 0.5000; neighbours 2 Re at 1.90 Å, 1 Li at 2.15 Å
O ×16 at 0.2520 0.0000 0.7109; neighbours 2 Re at 1.87 Å
Volume 202.4 Å³ per formula unit, formation energy -1.643 eV/atom

Co2P3O10
Space group P-1 (No. 2), 30 atoms in the conventional cell
Cell: a = 4.605 Å, b = 8.382 Å, c = 8.800 Å, α = 90.90 °, β = 97.59 °, γ = 90.21 °
Co ×2 at 0.9556 0.9395 0.6717; neighbours 6 O at 1.97–2.20 Å
Co ×2 at 0.9477 0.5702 0.6693; neighbours 6 O at 1.83–2.13 Å
P ×2 at 0.3364 0.2597 0.8155; neighbours 4 O at 1.47–1.59 Å
P ×2 at 0.5244 0.7487 0.8505; neighbours 4 O at 1.48–1.58 Å
P ×2 at 0.3883 0.7489 0.4626; neighbours 4 O at 1.51–1.57 Å
O ×2 at 0.4005 0.7433 0.2846; neighbours 2 P at 1.57 Å
O ×2 at 0.2159 0.5958 0.4918; neighbours 1 P at 1.55 Å, 2 Co at 2.04–2.13 Å
O ×2 at 0.3097 0.4031 0.1903; neighbours 1 P at 1.55 Å, 1 Co at 1.83 Å
O ×2 at 0.3002 0.2545 0.4548; neighbours 1 P at 1.52 Å, 2 Co at 2.09–2.20 Å
O ×2 at 0.4710 0.7265 0.0228; neighbours 2 P at 1.58 Å
O ×2 at 0.2138 0.7453 0.7627; neighbours 1 P at 1.53 Å, 2 Co at 2.00–2.12 Å
O ×2 at 0.8291 0.8912 0.2015; neighbours 1 P at 1.47 Å, 1 Co at 1.97 Å
O ×2 at 0.1748 0.4118 0.7854; neighbours 1 P at 1.49 Å, 1 Co at 1.92 Å
O ×2 at 0.7728 0.0995 0.5075; neighbours 1 P at 1.51 Å, 2 Co at 2.08–2.16 Å
O ×2 at 0.3120 0.1016 0.1686; neighbours 1 P at 1.48 Å, 1 Co at 2.02 Å
Volume 168.3 Å³ per formula unit, formation energy -2.115 eV/atom

K2HgMnF6
Space group Fm-3m (No. 225), 40 atoms in the conventional cell
Cell: a = 8.641 Å
K ×8 at 0.2500 0.7500 0.2500; neighbours 12 F at 3.06 Å
Mn ×4 at 0.5000 0.0000 0.0000; neighbours 6 F at 2.08 Å
Hg ×4 at 0.0000 0.0000 0.0000; neighbours 6 F at 2.24 Å
F ×24 at 0.0000 0.0000 0.7402; neighbours 1 Mn at 2.08 Å, 1 Hg at 2.24 Å, 4 K at 3.06 Å
Volume 161.3 Å³ per formula unit, formation energy -2.565 eV/atom